# Crystal structures of Bi2O5 (computed, from a machine-learned potential, ±5 kJ/mol)

a) P2_1/c, 104.0 Å³ per formula unit, energy above the lowest 46.2 kJ/mol
   Bi: 6 to 7 O at 2.01–2.85 Å
   O: 2 to 3 Bi at 2.01–2.85 Å
b) Cmcm, 109.7 Å³ per formula unit, energy above the lowest 8.9 kJ/mol
   Bi: 6 O at 2.05–2.16 Å
   O: 2 to 3 Bi at 2.05–2.16 Å
c) P2_1/c, 97.2 Å³ per formula unit, energy above the lowest 0.0 kJ/mol
   Bi: 6 to 7 O at 2.01–2.58 Å
   O: 2 to 4 Bi at 2.01–2.58 Å
d) Pmc2_1, 105.5 Å³ per formula unit, energy above the lowest 26.7 kJ/mol
   Bi: 6 O at 2.04–2.22 Å
   O: 2 to 3 Bi at 2.04–2.22 Å

---

# Reactions of solids, 0 K

Bi2O3 + 5 Ag2O -> 2 Ag5BiO4   -33 ± 30 kJ/mol
2 BaF2 + PdF2 -> Ba2PdF6   -40 ± 6 kJ/mol
KCl + ICl3 -> KICl4   3 ± 4 kJ/mol
Ca3N2 + 2 Mg3N2 -> 3 CaMg2N2   -87 ± 50 kJ/mol

---

# Mixtures of solids and their lowest-energy products at 0 K

Bi2O3 + Tm2O3: no products of lower energy found

YN + GaN: no products of lower energy found

PbI2 + AlI3: no products of lower energy found